# Relaxed crystal structure (computed, from a machine-learned potential, ±0.7 kcal/mol per atom)

K2FeZrP3O12
Space group P2_1 (No. 4), 152 atoms in the conventional cell
Cell: a = 10.018 Å, b = 10.012 Å, c = 20.012 Å, β = 90.07 °
K: neighbours 10 to 14 O at 2.66–3.55 Å
Zr: neighbours 6 O at 2.02–2.10 Å
Fe: neighbours 6 O at 1.96–2.03 Å
P: neighbours 4 O at 1.50–1.56 Å
O: neighbours 1 P at 1.50–1.56 Å, 0 to 1 Fe at 1.96–2.03 Å, 1 to 3 K at 2.66–3.55 Å, 0 to 1 Zr at 2.02–2.10 Å
Volume 250.9 Å³ per formula unit, formation energy -1197 kcal/mol